Crystal structures of LiMn4P3O12 (computed, ±13 kJ/mol)

1) P2_1/c, 245.4 Å³ per formula unit, relative energy 24.3 kJ/mol; a = 6.379 Å, b = 9.821 Å, c = 16.296 Å, β = 106.0 °
   Li: 3 O at 1.97–2.01 Å
   Mn: 5 to 7 O at 2.04–2.52 Å
   P: 4 O at 1.52–1.57 Å
   O: 1 P at 1.52–1.57 Å, 0 to 1 Li at 1.97–2.01 Å, 1 to 3 Mn at 2.04–2.52 Å
2) Pnma, 225.8 Å³ per formula unit, relative energy 0.0 kJ/mol; a = 6.391 Å, b = 14.389 Å, c = 9.822 Å
   Li: 5 O at 1.90–2.38 Å
   Mn: 6 O at 2.08–2.34 Å
   P: 4 O at 1.52–1.56 Å
   O: 1 P at 1.52–1.56 Å, 1 to 3 Mn at 2.08–2.34 Å, 0 to 2 Li at 1.90–2.38 Å
3) Pccn, 289.3 Å³ per formula unit, relative energy 130.4 kJ/mol; a = 8.433 Å, b = 13.511 Å, c = 10.156 Å
   Li: 4 O at 1.96–2.27 Å
   Mn: 4 O at 1.98–2.11 Å
   P: 4 O at 1.51–1.57 Å
   O: 1 P at 1.51–1.57 Å, 1 to 2 Mn at 1.98–2.11 Å, 0 to 1 Li at 1.96–2.27 Å
4) Cc, 223.7 Å³ per formula unit, relative energy 27.2 kJ/mol; a = 11.800 Å, b = 13.014 Å, c = 6.550 Å, β = 117.2 °
   Li: 4 O at 2.01–2.24 Å
   Mn: 6 O at 2.05–2.49 Å
   P: 4 O at 1.51–1.58 Å
   O: 1 P at 1.51–1.58 Å, 0 to 2 Li at 2.01–2.24 Å, 1 to 3 Mn at 2.05–2.49 Å

---

Crystal structures of LiMn5P3O13 (±14 kJ/mol)

a) Pm, 237.3 Å³ per formula unit, relative energy 14.7 kJ/mol
   Li: 4 O at 1.78–2.09 Å
   Mn: 5 to 7 O at 1.98–2.65 Å
   P: 4 O at 1.51–1.57 Å
   O: 0 to 1 P at 1.51–1.57 Å, 1 to 3 Mn at 1.98–2.65 Å, 0 to 2 Li at 1.78–2.09 Å

b) P2_1/m, 266.1 Å³ per formula unit, relative energy 0.0 kJ/mol
   Li: 3 O at 1.92–1.99 Å
   Mn: 5 to 6 O at 1.95–2.34 Å
   P: 4 O at 1.50–1.58 Å
   O: 0 to 1 P at 1.50–1.58 Å, 1 to 4 Mn at 1.95–2.34 Å, 0 to 1 Li at 1.92–1.99 Å

---

Crystal structures of LiMnAlO4 (±7 meV/atom)

1) Pnma, 63.9 Å³ per formula unit, energy above the lowest 0 meV/atom
   Li: 4 O at 1.91–2.15 Å
   Mn: 6 O at 1.85–1.95 Å, 2 Mn at 2.82 Å
   Al: 6 O at 1.83–1.93 Å
   O: 3 Al at 1.87–1.93 Å, 1 Mn at 1.92 Å
   O: 2 Mn at 1.87 Å, 1 Li at 1.91 Å
   O: 2 Al at 1.83 Å, 1 Mn at 1.85 Å, 1 Li at 2.15 Å
   O: 1 Al at 1.93 Å, 2 Mn at 1.95 Å, 2 Li at 2.07 Å

2) P4_322, 63.1 Å³ per formula unit, energy above the lowest 24 meV/atom
   Li: 6 O at 1.96–2.09 Å
   Mn: 6 O at 1.82–1.97 Å
   Al: 4 O at 1.76–1.80 Å
   O: 1 Al at 1.76 Å, 1 Mn at 1.82 Å, 2 Li at 1.96–2.06 Å
   O: 1 Al at 1.80 Å, 2 Mn at 1.90–1.97 Å, 1 Li at 2.09 Å